Crystal structure (calculated, machine-learned potential, ±0.03 eV/atom)

### Li11V6O5F19
Space group P1 (No. 1), 41 atoms in the conventional cell
Cell: a = 4.946 Å, b = 5.325 Å, c = 15.852 Å, α = 98.57 °, β = 90.34 °, γ = 90.54 °
Li ×1; neighbours 4 F at 1.85–2.22 Å, 1 O at 1.96 Å
Li ×1; neighbours 4 F at 1.86–2.08 Å, 1 O at 2.22 Å
Li ×1; neighbours 4 F at 1.83–2.10 Å, 1 O at 2.12 Å
Li ×1; neighbours 4 F at 1.86–2.12 Å, 1 O at 2.12 Å
Li ×1; neighbours 5 F at 1.87–2.25 Å
Li ×1; neighbours 4 F at 1.85–2.35 Å, 1 O at 1.94 Å
Li ×1; neighbours 4 F at 1.85–2.10 Å, 1 O at 2.18 Å
Li ×1; neighbours 4 F at 1.82–2.16 Å, 1 O at 2.19 Å
Li ×1; neighbours 4 F at 1.83–2.34 Å, 1 O at 1.95 Å
Li ×1; neighbours 4 F at 1.85–2.29 Å, 1 O at 1.95 Å
Li ×1; neighbours 4 F at 1.88–2.07 Å, 1 O at 2.15 Å
V ×1; neighbours 2 O at 1.85–1.88 Å, 4 F at 2.01–2.09 Å
V ×1; neighbours 2 O at 1.85–1.89 Å, 4 F at 2.00–2.08 Å
V ×1; neighbours 1 O at 1.86 Å, 5 F at 1.91–2.02 Å
V ×1; neighbours 2 O at 1.87–1.88 Å, 4 F at 1.99–2.08 Å
V ×1; neighbours 1 O at 1.84 Å, 5 F at 1.87–2.08 Å
V ×1; neighbours 2 O at 1.86 Å, 4 F at 2.01–2.07 Å
O ×1; neighbours 2 V at 1.85–1.88 Å, 2 Li at 2.12–2.19 Å
O ×1; neighbours 2 V at 1.84–1.86 Å, 2 Li at 1.96–2.18 Å
O ×1; neighbours 2 V at 1.87–1.88 Å, 2 Li at 1.95–2.12 Å
O ×1; neighbours 2 V at 1.85–1.88 Å, 2 Li at 1.95–2.22 Å
O ×1; neighbours 2 V at 1.86–1.89 Å, 2 Li at 1.94–2.15 Å
F ×1; neighbours 2 Li at 1.97–2.22 Å, 2 V at 2.01–2.03 Å
F ×1; neighbours 2 V at 2.02–2.08 Å, 1 Li at 2.02 Å
F ×1; neighbours 3 Li at 1.86–2.18 Å, 1 V at 2.03 Å
F ×1; neighbours 2 Li at 1.83–1.89 Å, 1 V at 1.91 Å
F ×1; neighbours 3 Li at 1.85–2.07 Å, 1 V at 2.02 Å
F ×1; neighbours 3 Li at 1.86–2.22 Å, 1 V at 2.00 Å
F ×1; neighbours 3 Li at 1.87–1.95 Å, 1 V at 2.01 Å
F ×1; neighbours 3 Li at 1.85–2.10 Å, 1 V at 2.00 Å
F ×1; neighbours 2 V at 2.08 Å, 2 Li at 2.10–2.16 Å
F ×1; neighbours 2 Li at 2.03–2.34 Å, 2 V at 2.07 Å
F ×1; neighbours 2 Li at 2.02–2.35 Å, 2 V at 2.05–2.07 Å
F ×1; neighbours 2 V at 1.95 Å
F ×1; neighbours 3 Li at 1.85–2.19 Å, 1 V at 2.02 Å
F ×1; neighbours 3 Li at 1.88–2.25 Å, 1 V at 1.99 Å
F ×1; neighbours 3 Li at 1.83–2.12 Å, 1 V at 2.01 Å
F ×1; neighbours 3 Li at 1.85–2.08 Å, 1 V at 2.01 Å
F ×1; neighbours 2 Li at 1.82–1.92 Å, 1 V at 1.87 Å
F ×1; neighbours 3 Li at 1.88–2.22 Å, 1 V at 1.96 Å
F ×1; neighbours 2 Li at 2.02–2.29 Å, 2 V at 2.06–2.08 Å
Volume 412.8 Å³ per formula unit, formation energy −2.999 eV/atom